## Crystal structure (computed, from a machine-learned potential, ±0.7 kcal/mol per atom)

ZnLa2TiO6
Space group P2_1/c (No. 14), 20 atoms in the conventional cell
Cell: a = 5.544 Å, b = 5.617 Å, c = 9.609 Å, β = 125.21 °
La ×4; neighbours 12 O at 2.40–3.39 Å
Ti ×2; neighbours 6 O at 1.95 Å
Zn ×2; neighbours 6 O at 2.08–2.10 Å
O ×4; neighbours 1 Ti at 1.96 Å, 1 Zn at 2.10 Å, 4 La at 2.43–3.39 Å
O ×4; neighbours 1 Ti at 1.95 Å, 1 Zn at 2.10 Å, 4 La at 2.43–3.39 Å
O ×4; neighbours 1 Ti at 1.95 Å, 1 Zn at 2.08 Å, 4 La at 2.40–3.19 Å
Volume 122.3 Å³ per formula unit, formation energy -767 kcal/mol